# Crystal structures (calculated, from a machine-learned potential, ±0.05 eV per atom)

Na2LiLuCl6
Space group Fm-3m (No. 225), 40 atoms in the conventional cell
Cell: a = 10.016 Å
Na ×8
Li ×4; neighbours 6 Cl at 2.47 Å
Lu ×4; neighbours 6 Cl at 2.54 Å
Cl ×24; neighbours 1 Li at 2.47 Å, 1 Lu at 2.54 Å
Volume 251.2 Å³ per formula unit, formation energy −21.96 eV per formula unit

Ba3Cu6Nd3O14
Space group Cm (No. 8), 52 atoms in the conventional cell
Cell: a = 7.816 Å, b = 7.631 Å, c = 12.131 Å, β = 108.15 °
Ba ×2; neighbours 10 O at 2.73–3.06 Å
Ba ×2; neighbours 10 O at 2.74–3.20 Å
Ba ×2; neighbours 10 O at 2.69–2.97 Å
Nd ×2; neighbours 8 O at 2.39–2.48 Å
Nd ×2; neighbours 8 O at 2.38–2.84 Å
Nd ×2; neighbours 10 O at 2.34–3.14 Å
Cu ×4; neighbours 5 O at 1.93–2.27 Å
Cu ×4; neighbours 5 O at 1.92–2.16 Å
Cu ×4; neighbours 4 O at 1.85–1.99 Å
O ×2; neighbours 2 Cu at 1.93 Å, 2 Nd at 2.38–2.43 Å, 2 Ba at 3.02–3.06 Å
O ×2; neighbours 2 Cu at 1.93 Å, 2 Nd at 2.39–2.45 Å, 2 Ba at 2.95–2.98 Å
O ×4; neighbours 2 Cu at 1.97 Å, 2 Nd at 2.41 Å, 2 Ba at 2.87–2.96 Å
O ×2; neighbours 2 Cu at 1.92 Å, 3 Nd at 2.48–2.84 Å, 1 Ba at 2.86 Å
O ×2; neighbours 2 Cu at 1.93 Å, 3 Nd at 2.39–2.78 Å, 1 Ba at 2.97 Å
O ×4; neighbours 2 Cu at 1.96 Å, 3 Nd at 2.40–2.90 Å, 1 Ba at 2.83 Å
O ×4; neighbours 2 Cu at 1.85–2.27 Å, 4 Ba at 2.73–2.76 Å
O ×4; neighbours 2 Cu at 1.85–2.16 Å, 2 Nd at 2.34–3.14 Å, 2 Ba at 2.69–2.83 Å
O ×4; neighbours 2 Cu at 1.97–1.99 Å, 1 Nd at 2.51 Å, 3 Ba at 2.78–3.20 Å
Volume 343.7 Å³ per formula unit, formation energy −56.54 eV per formula unit

Mo9Ni7P6
Space group P-1 (No. 2), 22 atoms in the conventional cell
Cell: a = 6.993 Å, b = 7.024 Å, c = 7.032 Å, α = 68.63 °, β = 72.78 °, γ = 60.25 °
Ni ×2; neighbours 3 P at 2.19–2.21 Å, 3 Ni at 2.63–2.68 Å, 6 Mo at 2.67–2.77 Å
Ni ×2; neighbours 2 P at 2.20–2.23 Å, 5 Ni at 2.57–2.76 Å, 5 Mo at 2.61–2.97 Å
Ni ×1; neighbours 2 P at 2.24 Å, 4 Ni at 2.59 Å, 6 Mo at 2.66–2.91 Å
Ni ×2; neighbours 2 P at 2.21–2.25 Å, 6 Ni at 2.57–2.76 Å, 4 Mo at 2.65–2.74 Å
Mo ×2; neighbours 4 P at 2.50–2.56 Å, 5 Ni at 2.61–2.74 Å, 7 Mo at 2.80–3.33 Å
Mo ×2; neighbours 4 P at 2.43–2.57 Å, 4 Ni at 2.65–2.91 Å, 8 Mo at 2.89–3.39 Å
Mo ×2; neighbours 4 P at 2.48–2.57 Å, 4 Ni at 2.61–2.73 Å, 8 Mo at 2.88–3.39 Å
Mo ×2; neighbours 4 P at 2.45–2.59 Å, 5 Ni at 2.66–2.97 Å, 7 Mo at 2.80–3.37 Å
Mo ×1; neighbours 6 P at 2.54–2.62 Å, 8 Mo at 2.82–2.91 Å
P ×2; neighbours 3 Ni at 2.19–2.24 Å, 6 Mo at 2.45–2.57 Å
P ×2; neighbours 3 Ni at 2.19–2.25 Å, 6 Mo at 2.48–2.62 Å
P ×2; neighbours 2 Ni at 2.21 Å, 7 Mo at 2.43–2.62 Å
Volume 276.4 Å³ per formula unit, formation energy −10.40 eV per formula unit